## Relaxed crystal structure (calculated, machine-learned potential, ±0.05 eV/atom)

CaFe2P2
Space group I4/mmm (No. 139), 10 atoms in the conventional cell
Cell: a = 3.835 Å, c = 9.816 Å
Ca ×2 at 0.5000 0.5000 0.5000; neighbours 8 P at 3.02 Å, 8 Fe at 3.11 Å, 4 Ca at 3.84 Å
Fe ×4 at 0.5000 0.0000 0.2500; neighbours 4 P at 2.22 Å, 4 Fe at 2.71 Å, 4 Ca at 3.11 Å
P ×4 at 0.5000 0.5000 0.1364; neighbours 4 Fe at 2.22 Å, 4 Ca at 3.02 Å
Volume 72.2 Å³ per formula unit, formation energy -0.797 eV/atom